Crystal structures (computed, ±0.05 eV/atom)

### Mn11C2N10
Space group P2_1/c (No. 14), 46 atoms in the conventional cell
Cell: a = 3.128 Å, b = 12.907 Å, c = 13.633 Å, β = 100.75 °
Mn ×2 at 0.0000 0.5000 0.5000; neighbours 6 N at 2.17–2.50 Å
Mn ×4 at 0.4957 0.2104 0.9654; neighbours 5 N at 2.11–2.59 Å, 2 Mn at 2.76 Å
Mn ×4 at 0.2539 0.9862 0.7863; neighbours 4 N at 2.10–2.28 Å, 1 Mn at 2.73 Å
Mn ×4 at 0.1296 0.3109 0.6351; neighbours 5 N at 2.15–2.23 Å, 2 Mn at 2.76 Å
Mn ×4 at 0.9166 0.0827 0.4065; neighbours 3 N at 2.03–2.07 Å, 1 Mn at 2.73 Å
Mn ×4 at 0.4241 0.6048 0.9118; neighbours 4 N at 2.11–2.30 Å
C ×4 at 0.8426 0.3218 0.2894; neighbours 2 N at 1.22–1.23 Å
N ×4 at 0.5831 0.0921 0.0768; neighbours 6 Mn at 2.10–2.26 Å
N ×4 at 0.9773 0.8100 0.4830; neighbours 6 Mn at 2.03–2.22 Å
N ×4 at 0.6565 0.5288 0.1789; neighbours 5 Mn at 2.05–2.16 Å
N ×4 at 0.6754 0.2745 0.2147; neighbours 1 C at 1.22 Å, 3 Mn at 2.15–2.30 Å
N ×4 at 0.0186 0.3734 0.3621; neighbours 1 C at 1.23 Å, 4 Mn at 2.14–2.59 Å
Volume 270.3 Å³ per formula unit, formation energy -0.163 eV/atom

---

### Li2PtCd
Space group I4/mmm (No. 139), 8 atoms in the conventional cell
Cell: a = 4.013 Å, c = 7.300 Å
Li ×4 at 0.0000 0.5000 0.7500; neighbours 4 Cd at 2.71 Å, 4 Pt at 2.71 Å, 4 Li at 2.84 Å
Cd ×2 at 0.0000 0.0000 0.0000; neighbours 8 Li at 2.71 Å, 4 Pt at 2.84 Å
Pt ×2 at 0.0000 0.0000 0.5000; neighbours 8 Li at 2.71 Å, 4 Cd at 2.84 Å
Volume 58.8 Å³ per formula unit, formation energy -0.372 eV/atom

---

### LaYbRh2
Space group Fm-3m (No. 225), 16 atoms in the conventional cell
Cell: a = 6.914 Å
La ×4 at 0.0000 0.5000 0.0000; neighbours 8 Rh at 2.99 Å, 6 Yb at 3.46 Å, 12 La at 4.89 Å
Yb ×4 at 0.0000 0.5000 0.5000; neighbours 8 Rh at 2.99 Å, 6 La at 3.46 Å
Rh ×8 at 0.7500 0.7500 0.2500; neighbours 4 Yb at 2.99 Å, 4 La at 2.99 Å, 6 Rh at 3.46 Å
Volume 82.6 Å³ per formula unit, formation energy -0.541 eV/atom

---

### Cs2TlScBr6
Space group Fm-3m (No. 225), 40 atoms in the conventional cell
Cell: a = 11.452 Å
Cs ×8 at 0.2500 0.2500 0.2500; neighbours 12 Br at 4.06 Å
Sc ×4 at 0.5000 0.0000 0.0000; neighbours 6 Br at 2.62 Å
Tl ×4 at 0.0000 0.0000 0.0000; neighbours 6 Br at 3.10 Å
Br ×24 at 0.7291 0.0000 0.0000; neighbours 1 Sc at 2.62 Å, 1 Tl at 3.10 Å, 4 Cs at 4.06 Å
Volume 375.5 Å³ per formula unit, formation energy -1.817 eV/atom

---

### Sm2Fe15Si2
Space group Cm (No. 8), 38 atoms in the conventional cell
Cell: a = 9.625 Å, b = 8.419 Å, c = 6.418 Å, β = 100.02 °
Sm ×2 at 0.8387 0.5000 0.6624; neighbours 17 Fe at 2.98–3.26 Å, 2 Si at 3.13 Å, 4 Sm at 3.98–4.88 Å
Sm ×2 at 0.1579 0.5000 0.3423; neighbours 15 Fe at 2.98–3.26 Å, 4 Si at 3.18–3.22 Å, 4 Sm at 3.98–4.88 Å
Fe ×4 at 0.7520 0.2487 0.0021; neighbours 1 Si at 2.41 Å, 9 Fe at 2.43–2.61 Å, 2 Sm at 3.25–3.26 Å
Fe ×2 at 0.4986 0.5000 0.4951; neighbours 2 Si at 2.40 Å, 8 Fe at 2.44–2.63 Å, 2 Sm at 3.25 Å
Fe ×2 at 0.5952 0.5000 0.9043; neighbours 13 Fe at 2.38–2.76 Å, 1 Sm at 3.03 Å
Fe ×2 at 0.4048 0.5000 0.0959; neighbours 11 Fe at 2.38–2.77 Å, 2 Si at 2.59 Å, 1 Sm at 3.08 Å
Fe ×4 at 0.3516 0.3525 0.7042; neighbours 10 Fe at 2.44–3.45 Å, 1 Si at 2.63 Å, 2 Sm at 2.98 Å
Fe ×4 at 0.0014 0.2949 0.0011; neighbours 10 Fe at 2.43–3.45 Å, 1 Si at 2.53 Å, 2 Sm at 2.98 Å
Fe ×4 at 0.6489 0.3522 0.2942; neighbours 9 Fe at 2.43–3.45 Å, 2 Si at 2.53–2.61 Å, 2 Sm at 2.98 Å
Fe ×2 at 0.1578 0.5000 0.8429; neighbours 9 Fe at 2.43–2.64 Å, 3 Sm at 3.09–3.21 Å
Fe ×4 at 0.0905 0.7507 0.6583; neighbours 8 Fe at 2.44–2.64 Å, 1 Si at 2.45 Å, 3 Sm at 3.07–3.22 Å
Fe ×2 at 0.8429 0.5000 0.1580; neighbours 7 Fe at 2.44–2.64 Å, 2 Si at 2.46 Å, 3 Sm at 3.06–3.24 Å
Si ×4 at 0.9078 0.2463 0.3396; neighbours 9 Fe at 2.40–2.63 Å, 3 Sm at 3.13–3.22 Å
Volume 256.1 Å³ per formula unit, formation energy -0.123 eV/atom

---

### ScBi
Space group Fm-3m (No. 225), 8 atoms in the conventional cell
Cell: a = 5.939 Å
Sc ×4 at 0.5000 0.5000 0.5000; neighbours 6 Bi at 2.97 Å, 12 Sc at 4.20 Å
Bi ×4 at 0.5000 0.0000 0.5000; neighbours 6 Sc at 2.97 Å
Volume 52.4 Å³ per formula unit, formation energy -0.836 eV/atom

---

### Cu3H18C8As4N2Br3O4
Space group C2/c (No. 15), 168 atoms in the conventional cell
Cell: a = 11.905 Å, b = 17.525 Å, c = 10.872 Å, β = 106.29 °
Cu ×4 at 0.0000 0.8848 0.7500; neighbours 2 As at 2.36 Å, 2 Br at 2.47 Å
Cu ×8 at 0.2048 0.3526 0.7420; neighbours 1 N at 1.96 Å, 1 As at 2.32 Å, 2 Br at 2.46–2.54 Å
As ×8 at 0.9317 0.8164 0.5567; neighbours 2 O at 1.78 Å, 1 C at 1.92 Å, 1 Cu at 2.36 Å
As ×8 at 0.1675 0.3487 0.5206; neighbours 2 O at 1.78 Å, 1 C at 1.92 Å, 1 Cu at 2.32 Å
H ×8 at 0.0937 0.8091 0.4552; neighbours 1 C at 1.09 Å
H ×8 at 0.9570 0.7869 0.3422; neighbours 1 C at 1.09 Å
H ×8 at 0.9943 0.8845 0.3865; neighbours 1 C at 1.09 Å
H ×8 at 0.0312 0.4582 0.4376; neighbours 1 C at 1.09 Å
H ×8 at 0.1779 0.4801 0.4389; neighbours 1 C at 1.09 Å
H ×8 at 0.0907 0.4201 0.3172; neighbours 1 C at 1.09 Å
H ×8 at 0.7306 0.5976 0.9514; neighbours 1 C at 1.09 Å
H ×8 at 0.8043 0.5806 0.8334; neighbours 1 C at 1.09 Å
H ×8 at 0.8827 0.6162 0.9892; neighbours 1 C at 1.09 Å
C ×8 at 0.0023 0.8253 0.4189; neighbours 3 H at 1.09 Å, 1 As at 1.92 Å
C ×8 at 0.1099 0.4366 0.4173; neighbours 3 H at 1.09 Å, 1 As at 1.92 Å
C ×8 at 0.7764 0.6952 0.8680; neighbours 1 N at 1.15 Å, 1 C at 1.45 Å
C ×8 at 0.8007 0.6174 0.9128; neighbours 3 H at 1.09 Å, 1 C at 1.45 Å
Br ×4 at 0.0000 0.3885 0.7500; neighbours 2 Cu at 2.54 Å
Br ×8 at 0.3451 0.4585 0.8078; neighbours 2 Cu at 2.46 Å
N ×8 at 0.2548 0.2572 0.8345; neighbours 1 C at 1.15 Å, 1 Cu at 1.96 Å
O ×8 at 0.9351 0.7154 0.5782; neighbours 2 As at 1.78 Å
O ×8 at 0.2869 0.3298 0.4549; neighbours 2 As at 1.78 Å
Volume 544.3 Å³ per formula unit, formation energy -0.352 eV/atom

---

### Nd10Ti12O39
Space group P1 (No. 1), 61 atoms in the conventional cell
Cell: a = 7.164 Å, b = 10.138 Å, c = 12.333 Å, α = 112.98 °, β = 106.88 °, γ = 91.07 °
Nd: neighbours 6 to 8 O at 2.16–2.76 Å
Ti: neighbours 6 O at 1.81–2.14 Å
O: neighbours 0 to 2 Ti at 1.81–2.14 Å, 0 to 4 Nd at 2.16–2.76 Å
Volume 780.3 Å³ per formula unit, formation energy -3.431 eV/atom